Polymorphs of CeZr7O16 (calculated, ±7 meV/atom)

1) P-4m2, 271.2 Å³ per formula unit, relative energy 2 meV/atom
   Ce: 8 O at 2.25–2.35 Å
   Zr: 8 O at 2.05–2.48 Å
   O: 3 to 4 Zr at 2.05–2.48 Å, 0 to 1 Ce at 2.25–2.35 Å

2) Cm, 271.2 Å³ per formula unit, relative energy 5 meV/atom
   Ce: 8 O at 2.18–2.41 Å
   Zr: 8 O at 2.07–2.44 Å
   O: 3 to 4 Zr at 2.07–2.44 Å, 0 to 1 Ce at 2.18–2.41 Å

3) P1, 286.6 Å³ per formula unit, relative energy 0 meV/atom
   Ce: 7 O at 2.14–2.37 Å
   Zr: 7 O at 2.01–2.31 Å
   O: 2 to 4 Zr at 2.01–2.31 Å, 0 to 1 Ce at 2.14–2.37 Å

* * *

Polymorphs of ClO

A) Cm, 40.1 Å³ per formula unit, relative energy 1530 meV/atom

B) P-1, 119.9 Å³ per formula unit, relative energy 0 meV/atom
   Cl: 1 Cl at 1.99 Å
   Cl: 1 Cl at 1.99 Å
   Cl: 1 Cl at 1.99 Å
   Cl: 1 Cl at 1.99 Å
   O: 1 O at 1.20 Å
   O: 1 O at 1.21 Å
   O: 1 O at 1.21 Å
   O: 1 O at 1.21 Å

* * *

Polymorphs of ClO5 (±4 kJ/mol)

A) P2_1/c, 79.9 Å³ per formula unit, energy above the lowest 0.0 kJ/mol; a = 4.606 Å, b = 8.461 Å, c = 8.653 Å, β = 108.6 °
   Cl (0.607, 0.955, 0.270): 4 O at 1.42–1.53 Å
   O (0.187, 0.584, 0.165): 1 Cl at 1.44 Å
   O (0.457, 0.372, 0.102): 1 Cl at 1.42 Å
   O (0.768, 0.841, 0.187): 1 Cl at 1.53 Å
   O (0.070, 0.722, 0.370): no near neighbours
   O (0.343, 0.002, 0.143): 1 Cl at 1.42 Å

B) Pnma, 95.0 Å³ per formula unit, energy above the lowest 10.4 kJ/mol; a = 8.686 Å, b = 5.924 Å, c = 7.388 Å
   Cl (0.913, 0.750, 0.813): 4 O at 1.41–1.48 Å
   O (0.775, 0.750, 0.912): 1 Cl at 1.41 Å
   O (0.046, 0.750, 0.921): 1 Cl at 1.41 Å
   O (0.916, 0.568, 0.676): 1 Cl at 1.48 Å
   O (0.177, 0.250, 0.705): no near neighbours